# Crystal structures (computed, machine-learned potential, ±5 kJ/mol per atom)

Li4Co5SbO12
Space group C2/m (No. 12), 44 atoms in the conventional cell
Cell: a = 4.935 Å, b = 8.549 Å, c = 9.741 Å, β = 99.35 °
Li ×8; neighbours 6 O at 1.96–2.35 Å
Co ×4; neighbours 6 O at 1.91–1.94 Å
Co ×4; neighbours 6 O at 1.91 Å
Co ×2; neighbours 6 O at 1.90–1.94 Å
Sb ×2; neighbours 6 O at 1.98 Å
O ×8; neighbours 2 Co at 1.91 Å, 1 Sb at 1.98 Å, 2 Li at 2.31–2.35 Å
O ×8; neighbours 3 Co at 1.91–1.94 Å, 2 Li at 1.97 Å
O ×4; neighbours 3 Co at 1.90–1.93 Å, 2 Li at 1.96 Å
O ×4; neighbours 2 Co at 1.91 Å, 1 Sb at 1.98 Å, 2 Li at 2.35 Å
Volume 202.8 Å³ per formula unit, formation energy -3463 kJ/mol

AlH3O3
Space group P2_1/c (No. 14), 56 atoms in the conventional cell
Cell: a = 5.030 Å, b = 8.610 Å, c = 10.570 Å, β = 118.15 °
Al ×4; neighbours 6 O at 1.85–1.91 Å
Al ×4; neighbours 6 O at 1.87–1.94 Å
H ×4; neighbours 1 O at 0.97 Å
H ×4; neighbours 1 O at 0.97 Å
H ×4; neighbours 1 O at 0.97 Å
H ×4; neighbours 1 O at 0.96 Å
H ×4; neighbours 1 O at 0.97 Å
H ×4; neighbours 1 O at 0.97 Å
O ×4; neighbours 1 H at 0.97 Å, 2 Al at 1.90 Å
O ×4; neighbours 1 H at 0.97 Å, 2 Al at 1.90 Å
O ×4; neighbours 1 H at 0.97 Å, 2 Al at 1.89 Å
O ×4; neighbours 1 H at 0.96 Å, 2 Al at 1.89 Å
O ×4; neighbours 1 H at 0.97 Å, 2 Al at 1.85–1.87 Å
O ×4; neighbours 1 H at 0.97 Å, 2 Al at 1.91–1.94 Å
Volume 50.5 Å³ per formula unit, formation energy -1340 kJ/mol

Li6Ti3P8O29
Space group P1 (No. 1), 92 atoms in the conventional cell
Cell: a = 9.627 Å, b = 9.638 Å, c = 13.783 Å, α = 88.20 °, β = 87.41 °, γ = 60.45 °
Li: neighbours 3 to 4 O at 1.84–2.25 Å
Ti: neighbours 6 O at 1.82–2.05 Å
P: neighbours 4 O at 1.47–1.61 Å
O: neighbours 1 to 2 P at 1.47–1.61 Å, 0 to 3 Li at 1.84–2.25 Å, 0 to 1 Ti at 1.82–2.05 Å
Volume 555.7 Å³ per formula unit, formation energy -12039 kJ/mol

V3Ag
Space group I4/mmm (No. 139), 8 atoms in the conventional cell
Cell: a = 3.818 Å, c = 8.031 Å
V ×4; neighbours 12 V at 2.70–3.82 Å, 4 Ag at 2.77 Å
V ×2; neighbours 4 Ag at 2.70 Å, 12 V at 2.77–3.82 Å
Ag ×2; neighbours 12 V at 2.70–2.77 Å
Volume 58.5 Å³ per formula unit, formation energy 119 kJ/mol

CNS3O2F3
Space group C2/c (No. 15), 160 atoms in the conventional cell
Cell: a = 23.605 Å, b = 7.295 Å, c = 16.354 Å, β = 115.82 °
C ×8; neighbours 3 F at 1.32 Å, 1 S at 1.84 Å
C ×8; neighbours 3 F at 1.32 Å, 1 S at 1.84 Å
S ×8; neighbours 1 N at 1.73 Å, 1 S at 2.01 Å
S ×8; neighbours 1 N at 1.73 Å, 1 S at 2.01 Å
S ×8; neighbours 2 O at 1.42 Å, 1 N at 1.65 Å, 1 C at 1.84 Å
S ×8; neighbours 2 O at 1.42 Å, 1 N at 1.65 Å, 1 C at 1.84 Å
S ×8; neighbours 1 N at 1.72 Å, 1 S at 2.01 Å
S ×8; neighbours 1 N at 1.72 Å, 1 S at 2.01 Å
N ×8; neighbours 3 S at 1.65–1.73 Å
N ×8; neighbours 3 S at 1.65–1.73 Å
O ×8; neighbours 1 S at 1.42 Å
O ×8; neighbours 1 S at 1.42 Å
O ×8; neighbours 1 S at 1.42 Å
O ×8; neighbours 1 S at 1.42 Å
F ×8; neighbours 1 C at 1.32 Å
F ×8; neighbours 1 C at 1.32 Å
F ×8; neighbours 1 C at 1.32 Å
F ×8; neighbours 1 C at 1.32 Å
F ×8; neighbours 1 C at 1.32 Å
F ×8; neighbours 1 C at 1.32 Å
Volume 158.4 Å³ per formula unit, formation energy -831 kJ/mol

K4US3O14
Space group Pnma (No. 62), 176 atoms in the conventional cell
Cell: a = 12.888 Å, b = 23.044 Å, c = 9.314 Å
K ×8; neighbours 9 O at 2.64–3.23 Å
K ×8; neighbours 9 O at 2.63–3.52 Å
K ×4; neighbours 10 O at 2.79–3.49 Å
K ×8; neighbours 9 O at 2.76–3.07 Å
K ×4; neighbours 8 O at 2.61–3.11 Å
U ×8; neighbours 7 O at 1.78–2.50 Å
S ×8; neighbours 4 O at 1.45–1.51 Å
S ×4; neighbours 4 O at 1.44–1.50 Å
S ×8; neighbours 4 O at 1.46–1.52 Å
S ×4; neighbours 4 O at 1.44–1.50 Å
O ×8; neighbours 1 S at 1.49 Å, 1 U at 2.50 Å, 2 K at 2.71–2.97 Å
O ×4; neighbours 1 S at 1.44 Å, 3 K at 2.94–3.35 Å
O ×8; neighbours 1 U at 1.78 Å, 1 K at 2.85 Å
O ×8; neighbours 1 S at 1.47 Å, 3 K at 2.61–2.80 Å
O ×8; neighbours 1 S at 1.45 Å, 3 K at 2.87–3.00 Å
O ×8; neighbours 1 S at 1.46 Å, 3 K at 2.64–2.93 Å
O ×8; neighbours 1 S at 1.51 Å, 1 U at 2.44 Å, 2 K at 2.71 Å
O ×8; neighbours 1 S at 1.52 Å, 1 U at 2.28 Å, 2 K at 2.89–3.07 Å
O ×4; neighbours 1 S at 1.46 Å, 3 K at 2.63–2.90 Å
O ×8; neighbours 1 S at 1.46 Å, 4 K at 2.76–3.52 Å
O ×8; neighbours 1 S at 1.50 Å, 1 U at 2.30 Å, 1 K at 2.87 Å
O ×8; neighbours 1 U at 1.80 Å, 3 K at 2.92–3.20 Å
O ×8; neighbours 1 S at 1.46 Å, 4 K at 2.76–3.49 Å
O ×4; neighbours 1 S at 1.46 Å, 3 K at 2.77–2.83 Å
O ×8; neighbours 1 S at 1.50 Å, 1 U at 2.34 Å, 2 K at 2.93–3.14 Å
O ×4; neighbours 1 S at 1.44 Å, 3 K at 2.87–3.48 Å
Volume 345.8 Å³ per formula unit, formation energy -4813 kJ/mol